Crystal structures (computed, ±0.03 eV per atom)

### EuBr2O
Space group Pnma (No. 62), 16 atoms in the conventional cell
Cell: a = 11.684 Å, b = 3.914 Å, c = 8.490 Å
Eu ×4 at 0.3304 0.7500 0.1028; neighbours 2 O at 2.20 Å, 7 Br at 2.96–3.61 Å
Br ×4 at 0.1289 0.7500 0.8809; neighbours 3 Eu at 3.01–3.10 Å
Br ×4 at 0.5820 0.7500 0.1451; neighbours 4 Eu at 2.96–3.61 Å
O ×4 at 0.2507 0.7500 0.6413; neighbours 2 Eu at 2.20 Å
Volume 97.1 Å³ per formula unit, formation energy -6.90 eV per formula unit

### Eu3BrO4
Space group Cmcm (No. 63), 32 atoms in the conventional cell
Cell: a = 4.097 Å, b = 11.953 Å, c = 11.790 Å
Eu ×8 at 0.5000 0.1800 0.3987; neighbours 5 O at 2.24–2.33 Å, 2 Br at 3.20 Å
Eu ×4 at 0.5000 0.1212 0.7500; neighbours 5 O at 2.21–2.32 Å, 4 Br at 3.87 Å
Br ×4 at 0.0000 0.0000 0.0000; neighbours 8 Eu at 3.20–3.87 Å
O ×4 at 0.0000 0.1975 0.7500; neighbours 4 Eu at 2.24–2.28 Å
O ×4 at 0.0000 0.4366 0.7500; neighbours 3 Eu at 2.21–2.24 Å
O ×8 at 0.5000 0.2324 0.9108; neighbours 4 Eu at 2.30–2.33 Å
Volume 144.4 Å³ per formula unit, formation energy -25.96 eV per formula unit

### Eu4Br6O
Space group P6_3mc (No. 186), 22 atoms in the conventional cell
Cell: a = 9.747 Å, c = 7.456 Å
Eu ×6 at 0.1997 0.8003 0.9995; neighbours 1 O at 2.38 Å, 7 Br at 3.07–3.35 Å
Eu ×2 at 0.6667 0.3333 0.9157; neighbours 1 O at 2.36 Å, 9 Br at 3.12–3.73 Å
Br ×6 at 0.4666 0.9332 0.7048; neighbours 6 Eu at 3.12–3.73 Å
Br ×6 at 0.8614 0.1386 0.8869; neighbours 4 Eu at 3.07–3.29 Å
O ×2 at 0.6667 0.3333 0.5997; neighbours 4 Eu at 2.36–2.38 Å
Volume 306.7 Å³ per formula unit, formation energy -28.61 eV per formula unit
Same arrangement of atoms: Na6CoSe4, Ba4Br6O, Na6ZnS4, Rb6HgSe4